Relaxed crystal structures (calculated, from a machine-learned potential, ±0.7 kcal/mol per atom)

Ba2CaWO6
Space group Fm-3m (No. 225), 40 atoms in the conventional cell
Cell: a = 8.361 Å
Ba ×8 at 0.2500 0.2500 0.7500
Ca ×4 at 0.0000 0.5000 0.5000
W ×4 at 0.0000 0.5000 0.0000
O ×24 at 0.0000 0.5000 0.2294
Volume 146.1 Å³ per formula unit, formation energy -713 kcal/mol

Ba2CaWO6
Space group Pn-3 (No. 201), 40 atoms in the conventional cell, origin choice 2
Cell: a = 8.362 Å
Ba ×2 at 0.2500 0.2500 0.2500
Ba ×6 at 0.7500 0.7500 0.2500
Ca ×4 at 0.5000 0.5000 0.5000
W ×4 at 0.0000 0.0000 0.0000
O ×24 at 0.9938 0.0065 0.2293
Volume 146.2 Å³ per formula unit, formation energy -713 kcal/mol

---

Relaxed crystal structure (±0.03 eV per atom)

### Ba2CaWO6
Space group C2/m (No. 12), 20 atoms in the conventional cell
Cell: a = 10.227 Å, b = 5.900 Å, c = 5.938 Å, β = 125.37 °
Ba ×4 at 0.7498 0.5000 0.7488
Ca ×2 at 0.0000 0.0000 0.0000
W ×2 at 0.0000 0.5000 0.5000
O ×8 at 0.9794 0.2702 0.7069
O ×4 at 0.7284 0.0000 0.7684
Volume 146.1 Å³ per formula unit, formation energy -30.94 eV per formula unit